## Bond lengths by coordination number (calculated)

- P–Se: neighbours 3, average length, median 2.26 Å, average length, middle 80% 2.25–2.27 Å, crystals 11, example P4Se3I2
- As–Se: neighbours 3, average length, median 2.40 Å, average length, middle 80% 2.38–2.43 Å, crystals 51, example Cs2As2Se6O
- Sb–Se: neighbours 3, average length, median 2.61 Å, average length, middle 80% 2.56–2.67 Å, crystals 55, example RbSb3Se5
- Bi–Se: neighbours 3, average length, median 3.32 Å, average length, middle 80% 2.66–3.44 Å, crystals 9, example K3BiSe3

bond        neighbours  average length, median (Å)  average length, middle 80% (Å)  crystals  example
As(III)–Se  3           2.40                        2.38–2.43                       21        LiAsSe2
Sb(III)–Se  3           2.58                        2.56–2.61                       12        Cs3SbSe3
Bi(III)–Se  3           2.66                        2.66–2.66                       4         K3BiSe3